## Crystal structures (computed, machine-learned potential, ±1.2 kcal/mol per atom)

Cs3VF6
Space group Fm-3m (No. 225), 40 atoms in the conventional cell
Cell: a = 9.397 Å
Cs ×8 at 0.7500 0.2500 0.7500; neighbours 12 F at 3.35 Å
Cs ×4 at 0.0000 0.0000 0.5000; neighbours 6 F at 2.76 Å
V ×4 at 0.5000 0.0000 0.5000; neighbours 6 F at 1.93 Å
F ×24 at 0.2058 0.0000 0.0000; neighbours 1 V at 1.93 Å, 5 Cs at 2.76–3.35 Å
Volume 207.4 Å³ per formula unit, formation energy -724 kcal/mol
Same arrangement of atoms: Cs3TlF6, Rb3GaCl6, Rb3YbF6, Cs3TlCl6

---

CsYbF3
Space group Pm-3m (No. 221), 5 atoms in the conventional cell
Cell: a = 4.587 Å
Cs ×1 at 0.0000 0.0000 0.0000; neighbours 12 F at 3.24 Å
Yb ×1 at 0.5000 0.5000 0.5000; neighbours 6 F at 2.29 Å
F ×3 at 0.0000 0.5000 0.5000; neighbours 2 Yb at 2.29 Å, 4 Cs at 3.24 Å
Volume 96.5 Å³ per formula unit, formation energy -417 kcal/mol
Same arrangement of atoms: BePmO3, LaAlO3, BaEuO3, RbEuCl3

---

Cs4Ga3FeS8
Space group P1 (No. 1), 16 atoms in the conventional cell
Cell: a = 5.821 Å, b = 7.055 Å, c = 11.932 Å, α = 87.46 °, β = 82.72 °, γ = 78.23 °
Cs ×1 at 0.0722 0.0342 0.6775; neighbours 8 S at 3.59–3.66 Å
Cs ×1 at 0.5725 0.5323 0.1780; neighbours 8 S at 3.59–3.66 Å
Cs ×1 at 0.4277 0.4666 0.8223; neighbours 8 S at 3.58–3.66 Å
Cs ×1 at 0.9277 0.9666 0.3221; neighbours 8 S at 3.59–3.66 Å
Ga ×1 at 0.2514 0.4951 0.4983; neighbours 4 S at 2.28 Å
Ga ×1 at 0.7478 0.5062 0.5020; neighbours 4 S at 2.28 Å
Ga ×1 at 0.2486 0.0046 0.0016; neighbours 4 S at 2.28 Å
Fe ×1 at 0.7521 0.9943 0.9981; neighbours 4 S at 2.29 Å
S ×1 at 0.9527 0.5623 0.6433; neighbours 2 Ga at 2.28 Å, 4 Cs at 3.59–3.66 Å
S ×1 at 0.4526 0.0606 0.1438; neighbours 1 Ga at 2.28 Å, 1 Fe at 2.29 Å, 4 Cs at 3.59–3.66 Å
S ×1 at 0.9454 0.2463 0.9589; neighbours 1 Ga at 2.28 Å, 1 Fe at 2.29 Å, 4 Cs at 3.59–3.66 Å
S ×1 at 0.4440 0.7460 0.4589; neighbours 2 Ga at 2.28 Å, 4 Cs at 3.59–3.66 Å
S ×1 at 0.5468 0.9382 0.8560; neighbours 1 Ga at 2.29 Å, 1 Fe at 2.29 Å, 4 Cs at 3.58–3.66 Å
S ×1 at 0.0465 0.4389 0.3570; neighbours 2 Ga at 2.28 Å, 4 Cs at 3.59–3.66 Å
S ×1 at 0.5553 0.2551 0.5411; neighbours 2 Ga at 2.28 Å, 4 Cs at 3.59–3.66 Å
S ×1 at 0.0567 0.7528 0.0411; neighbours 1 Ga at 2.29 Å, 1 Fe at 2.29 Å, 4 Cs at 3.58–3.66 Å
Volume 475.7 Å³ per formula unit, formation energy -443 kcal/mol

---

Cs2GaFeS4
Space group C2 (No. 5), 16 atoms in the conventional cell
Cell: a = 7.385 Å, b = 12.069 Å, c = 5.755 Å, β = 112.54 °
Cs ×2 at 0.5000 0.6451 0.5000; neighbours 8 S at 3.58–3.68 Å
Cs ×2 at 0.5000 0.3548 0.0000; neighbours 8 S at 3.59–3.68 Å
Ga ×2 at 0.5000 0.0033 0.5000; neighbours 4 S at 2.28 Å
Fe ×2 at 0.5000 0.9967 0.0000; neighbours 4 S at 2.28 Å
S ×4 at 0.6857 0.8974 0.3473; neighbours 1 Fe at 2.28 Å, 1 Ga at 2.28 Å, 4 Cs at 3.58–3.68 Å
S ×4 at 0.3142 0.1027 0.1540; neighbours 1 Ga at 2.28 Å, 1 Fe at 2.29 Å, 4 Cs at 3.59–3.68 Å
Volume 236.9 Å³ per formula unit, formation energy -206 kcal/mol

---

CsFeH24S2O20
Space group Pa-3 (No. 205), 192 atoms in the conventional cell
Cell: a = 12.325 Å
Cs ×4 at 0.0000 0.0000 0.5000; neighbours 12 O at 3.30–3.46 Å
Fe ×4 at 0.5000 0.5000 0.0000; neighbours 6 O at 1.99 Å
H ×24 at 0.2215 0.5101 0.2302; neighbours 1 O at 0.98 Å
H ×24 at 0.1825 0.6279 0.2210; neighbours 1 O at 0.97 Å
H ×24 at 0.4777 0.7097 0.9363; neighbours 1 O at 1.00 Å
H ×24 at 0.5224 0.7061 0.0601; neighbours 1 O at 0.98 Å
S ×8 at 0.1719 0.8281 0.3281; neighbours 4 O at 1.47 Å
O ×8 at 0.2411 0.7589 0.2589; neighbours 1 S at 1.48 Å
O ×24 at 0.0621 0.7812 0.3353; neighbours 1 S at 1.47 Å, 1 Cs at 3.46 Å
O ×24 at 0.1590 0.5535 0.2086; neighbours 2 H at 0.97 Å, 1 Cs at 3.30 Å
O ×24 at 0.5004 0.6616 0.9975; neighbours 2 H at 0.98 Å, 1 Fe at 1.99 Å
Volume 468.0 Å³ per formula unit, formation energy -1433 kcal/mol
Same arrangement of atoms: CsRuH24S2O20, CsCrH24S2O20, KVH24S2O20, CsVH24S2O20

---

CsPr6FeI10
Space group Pnma (No. 62), 72 atoms in the conventional cell
Cell: a = 14.976 Å, b = 13.333 Å, c = 14.058 Å
Cs ×4 at 0.3996 0.2500 0.4999; neighbours 12 I at 3.99–4.49 Å
Pr ×4 at 0.0063 0.2500 0.3931; neighbours 5 I at 3.21–3.47 Å
Pr ×4 at 0.2356 0.2500 0.8968; neighbours 5 I at 3.20–3.41 Å
Pr ×8 at 0.0488 0.6008 0.3832; neighbours 5 I at 3.14–3.36 Å
Pr ×8 at 0.2926 0.1024 0.1173; neighbours 5 I at 3.12–3.34 Å
Fe ×4 at 0.3737 0.2500 0.0012
I ×8 at 0.4583 0.0765 0.2567; neighbours 3 Pr at 3.18–3.36 Å, 1 Cs at 4.22 Å
I ×8 at 0.1359 0.0891 0.4977; neighbours 4 Pr at 3.24–3.27 Å, 1 Cs at 4.49 Å
I ×4 at 0.0484 0.2500 0.7592; neighbours 3 Pr at 3.17–3.41 Å, 1 Cs at 4.05 Å
I ×4 at 0.2076 0.2500 0.2710; neighbours 3 Pr at 3.19–3.47 Å, 1 Cs at 4.31 Å
I ×8 at 0.2046 0.5920 0.2336; neighbours 3 Pr at 3.14–3.34 Å, 1 Cs at 4.20 Å
I ×8 at 0.1185 0.0794 0.9969; neighbours 2 Pr at 3.12–3.20 Å, 2 Cs at 3.99–4.40 Å
Volume 701.8 Å³ per formula unit, formation energy -572 kcal/mol


## CsZ (Fm-3m), Z = F, Br and I (±0.7 kcal/mol per atom)

CsF: a 5.957 Å; volume per formula unit 52.8 Å³; Z–Cs distance 2.98 Å; energy of formation −133 kcal/mol. CsBr: a 7.185 Å; volume per formula unit 92.7 Å³; Z–Cs distance 3.59 Å; energy of formation −95 kcal/mol. CsI: a 7.629 Å; volume per formula unit 111.0 Å³; Z–Cs distance 3.81 Å; energy of formation −82 kcal/mol.


## Crystal structures (±0.05 eV/atom)

CsNa2Sb
Space group R-3m (No. 166), 12 atoms in the conventional cell
Cell: a = 5.313 Å, c = 18.084 Å
Cs ×3; neighbours 8 Na at 3.66–3.87 Å, 6 Sb at 4.30 Å, 6 Cs at 5.31 Å
Na ×6; neighbours 3 Sb at 3.14 Å, 3 Na at 3.33 Å, 4 Cs at 3.66–3.87 Å
Sb ×3; neighbours 6 Na at 3.14 Å, 6 Cs at 4.30 Å
Volume 147.3 Å³ per formula unit, formation energy -0.512 eV/atom

CsNd2Ti2NbO10
Space group P4mm (No. 99), 16 atoms in the conventional cell
Cell: a = 3.827 Å, c = 15.219 Å
Cs ×1; neighbours 8 O at 3.08–3.23 Å
Nd ×1; neighbours 12 O at 2.38–3.14 Å
Nd ×1; neighbours 12 O at 2.62–2.71 Å
Ti ×1; neighbours 6 O at 1.84–1.98 Å
Ti ×1; neighbours 6 O at 1.68–2.46 Å
Nb ×1; neighbours 6 O at 1.76–2.28 Å
O ×1; neighbours 1 Ti at 1.68 Å, 4 Cs at 3.08 Å
O ×1; neighbours 1 Nb at 1.76 Å, 4 Cs at 3.23 Å
O ×1; neighbours 2 Ti at 1.84–2.46 Å, 4 Nd at 2.75 Å
O ×1; neighbours 1 Ti at 1.98 Å, 1 Nb at 2.28 Å, 4 Nd at 2.71 Å
O ×2; neighbours 2 Ti at 1.99 Å, 2 Nd at 2.38 Å
O ×2; neighbours 2 Nb at 1.98 Å, 2 Nd at 2.62 Å
O ×2; neighbours 2 Ti at 1.92 Å, 4 Nd at 2.63–3.14 Å
Volume 222.9 Å³ per formula unit, formation energy -3.314 eV/atom

Cs2Nb4O11
Space group Pnna (No. 52), 136 atoms in the conventional cell
Cell: a = 7.450 Å, b = 28.843 Å, c = 10.471 Å
Cs ×8; neighbours 13 O at 2.93–3.93 Å
Cs ×8; neighbours 17 O at 3.13–4.05 Å
Nb ×8; neighbours 6 O at 1.84–2.13 Å
Nb ×4; neighbours 6 O at 1.88–2.04 Å
Nb ×8; neighbours 6 O at 1.83–2.24 Å
Nb ×4; neighbours 4 O at 1.82–1.88 Å
Nb ×8; neighbours 6 O at 1.83–2.24 Å
O ×8; neighbours 2 Nb at 1.91–1.97 Å, 3 Cs at 2.94–3.91 Å
O ×8; neighbours 3 Nb at 1.88–2.24 Å, 2 Cs at 3.91–3.93 Å
O ×8; neighbours 2 Nb at 1.87–2.04 Å, 3 Cs at 3.16–3.71 Å
O ×8; neighbours 2 Nb at 1.83–2.09 Å, 3 Cs at 2.93–3.90 Å
O ×8; neighbours 2 Nb at 1.88–2.00 Å, 3 Cs at 3.13–3.71 Å
O ×8; neighbours 2 Nb at 1.89–2.02 Å, 1 Cs at 3.20 Å
O ×8; neighbours 2 Nb at 1.87–2.01 Å, 3 Cs at 3.23–3.84 Å
O ×8; neighbours 2 Nb at 1.83–2.11 Å, 3 Cs at 3.34–4.04 Å
O ×8; neighbours 2 Nb at 1.84–2.13 Å, 3 Cs at 3.28–3.55 Å
O ×8; neighbours 2 Nb at 1.82–2.24 Å, 3 Cs at 3.41–3.83 Å
O ×8; neighbours 2 Nb at 1.87–2.04 Å, 3 Cs at 3.31–4.05 Å
Volume 281.2 Å³ per formula unit, formation energy -2.809 eV/atom

CsNb3P3O15
Space group Pmn2_1 (No. 31), 88 atoms in the conventional cell
Cell: a = 6.452 Å, b = 15.432 Å, c = 12.818 Å
Cs ×2; neighbours 14 O at 2.80–3.95 Å
Cs ×2; neighbours 11 O at 2.85–4.04 Å
Nb ×2; neighbours 6 O at 1.91–2.10 Å
Nb ×2; neighbours 6 O at 1.84–2.24 Å
Nb ×2; neighbours 5 O at 1.75–2.02 Å
Nb ×2; neighbours 6 O at 1.72–2.17 Å
Nb ×2; neighbours 6 O at 1.70–2.30 Å
Nb ×2; neighbours 5 O at 1.73–2.02 Å
P ×2; neighbours 4 O at 1.49–1.55 Å
P ×2; neighbours 4 O at 1.51–1.57 Å
P ×2; neighbours 4 O at 1.48–1.58 Å
P ×2; neighbours 4 O at 1.48–1.58 Å
P ×2; neighbours 4 O at 1.48–1.59 Å
P ×2; neighbours 4 O at 1.50–1.58 Å
O ×2; neighbours 1 P at 1.58 Å, 1 Nb at 1.88 Å
O ×4; neighbours 1 P at 1.53 Å, 1 Nb at 2.03 Å, 1 Cs at 3.17 Å
O ×2; neighbours 1 P at 1.48 Å, 1 Nb at 2.24 Å
O ×2; neighbours 1 P at 1.57 Å, 1 Nb at 2.02 Å
O ×4; neighbours 1 P at 1.52 Å, 1 Nb at 1.98 Å, 1 Cs at 3.95 Å
O ×2; neighbours 1 Nb at 1.70 Å, 1 Cs at 2.80 Å
O ×2; neighbours 1 P at 1.48 Å, 1 Nb at 2.10 Å
O ×2; neighbours 2 Nb at 1.75–2.17 Å
O ×2; neighbours 2 Nb at 1.91–1.97 Å, 2 Cs at 3.58 Å
O ×4; neighbours 1 P at 1.54 Å, 1 Nb at 2.02 Å, 1 Cs at 3.92 Å
O ×2; neighbours 1 Nb at 1.72 Å, 1 Cs at 2.85 Å
O ×4; neighbours 1 P at 1.54 Å, 1 Nb at 2.04 Å, 2 Cs at 3.06–3.61 Å
O ×2; neighbours 1 P at 1.48 Å, 1 Nb at 2.14 Å
O ×4; neighbours 1 P at 1.52 Å, 1 Nb at 2.06 Å, 1 Cs at 3.19 Å
O ×2; neighbours 1 P at 1.51 Å, 1 Nb at 2.08 Å, 1 Cs at 3.34 Å
O ×2; neighbours 1 P at 1.49 Å, 1 Nb at 2.12 Å, 1 Cs at 3.84 Å
O ×4; neighbours 1 P at 1.53 Å, 1 Nb at 2.06 Å, 1 Cs at 3.05 Å
O ×2; neighbours 2 P at 1.58 Å
O ×2; neighbours 2 Nb at 1.91–2.02 Å, 2 Cs at 3.64 Å
O ×2; neighbours 1 P at 1.58 Å, 1 Nb at 1.86 Å
O ×2; neighbours 2 Nb at 1.73–2.30 Å
O ×2; neighbours 2 Nb at 1.84–2.07 Å, 2 Cs at 3.95 Å
O ×2; neighbours 1 P at 1.55 Å, 1 Nb at 2.00 Å, 1 Cs at 4.04 Å
O ×2; neighbours 1 P at 1.50 Å, 1 Nb at 2.08 Å
Volume 319.1 Å³ per formula unit, formation energy -2.626 eV/atom


## Cs2AgEF6 (Fm-3m), E = Al, Ga, In and Tl (±0.7 kcal/mol per atom)

compound,a (Å),volume per formula unit (Å³),formation energy (kcal/mol)
Cs2AgAlF6,8.641,161.3,-712
Cs2AgGaF6,8.740,166.9,-627
Cs2AgInF6,8.994,181.9,-605
Cs2AgTlF6,9.100,188.4,-524